Relaxed crystal structure (computed, ±0.03 eV/atom)

### Ag3SBr
Space group P1 (No. 1), 20 atoms in the conventional cell
Cell: a = 6.571 Å, b = 6.632 Å, c = 9.744 Å, α = 89.95 °, β = 89.95 °, γ = 88.85 °
Ag ×1; neighbours 2 S at 2.53–2.55 Å, 2 Br at 2.84–2.99 Å
Ag ×1; neighbours 2 S at 2.52–2.55 Å, 2 Br at 2.84–2.96 Å
Ag ×1; neighbours 2 S at 2.52–2.55 Å, 2 Br at 2.85–3.00 Å
Ag ×1; neighbours 2 S at 2.52–2.55 Å, 2 Br at 2.83–2.96 Å
Ag ×1; neighbours 2 S at 2.45 Å, 3 Br at 3.07–3.41 Å
Ag ×1; neighbours 2 S at 2.54–2.56 Å, 2 Br at 2.67–3.23 Å
Ag ×1; neighbours 2 S at 2.54–2.57 Å, 2 Br at 2.67–3.23 Å
Ag ×1; neighbours 2 S at 2.45 Å, 3 Br at 3.05–3.40 Å
Ag ×1; neighbours 2 S at 2.53–2.56 Å, 2 Br at 2.71–3.16 Å
Ag ×1; neighbours 2 S at 2.46 Å, 3 Br at 3.01–3.33 Å
Ag ×1; neighbours 2 S at 2.46 Å, 3 Br at 3.01–3.34 Å
Ag ×1; neighbours 2 S at 2.53–2.56 Å, 2 Br at 2.70–3.20 Å
S ×1; neighbours 6 Ag at 2.45–2.56 Å
S ×1; neighbours 6 Ag at 2.45–2.56 Å
S ×1; neighbours 6 Ag at 2.45–2.56 Å
S ×1; neighbours 6 Ag at 2.45–2.57 Å
Br ×1; neighbours 7 Ag at 2.67–3.40 Å
Br ×1; neighbours 7 Ag at 2.67–3.41 Å
Br ×1; neighbours 7 Ag at 2.70–3.33 Å
Br ×1; neighbours 7 Ag at 2.71–3.34 Å
Volume 106.1 Å³ per formula unit, formation energy -0.239 eV/atom